# Relaxed crystal structures (computed, from a machine-learned potential, ±0.03 eV/atom)

### Sc2O3
Space group R-3c (No. 167), 30 atoms in the conventional cell
Cell: a = 5.319 Å, c = 14.188 Å
Sc ×12 at 0.0000 0.0000 0.6445; neighbours 6 O at 2.06–2.18 Å
O ×18 at 0.0000 0.7013 0.7500; neighbours 4 Sc at 2.06–2.18 Å
Volume 57.9 Å³ per formula unit, formation energy −3.950 eV/atom

### MgZnCo4O8
Space group Cm (No. 8), 28 atoms in the conventional cell
Cell: a = 14.004 Å, b = 2.845 Å, c = 9.961 Å, β = 132.65 °
Mg ×2 at 0.4385 0.0000 0.8539; neighbours 5 O at 1.95–2.07 Å
Zn ×2 at 0.1519 0.5000 0.2049; neighbours 5 O at 1.94–2.13 Å
Co ×2 at 0.3841 0.0000 0.5306; neighbours 6 O at 1.87–1.93 Å
Co ×2 at 0.4145 0.5000 0.2549; neighbours 4 O at 1.83–1.93 Å
Co ×2 at 0.6808 0.5000 0.8256; neighbours 5 O at 1.86–2.00 Å
Co ×2 at 0.7084 0.0000 0.5381; neighbours 6 O at 1.88–1.92 Å
O ×2 at 0.7421 0.5000 0.6931; neighbours 3 Co at 1.91–2.00 Å, 1 Mg at 2.04 Å
O ×2 at 0.5655 0.0000 0.6972; neighbours 3 Co at 1.86 Å
O ×2 at 0.5261 0.0000 0.3639; neighbours 3 Co at 1.83–1.88 Å
O ×2 at 0.3494 0.5000 0.3744; neighbours 3 Co at 1.91 Å, 1 Zn at 2.04 Å
O ×2 at 0.3883 0.5000 0.6646; neighbours 3 Co at 1.91–1.93 Å, 2 Mg at 2.07 Å
O ×2 at 0.0465 0.0000 0.0295; neighbours 2 Zn at 1.94 Å, 2 Mg at 1.95 Å
O ×2 at 0.2055 0.0000 0.4052; neighbours 3 Co at 1.89–1.92 Å, 2 Zn at 2.13 Å
O ×2 at 0.2852 0.5000 0.0003; neighbours 3 Co at 1.87–1.93 Å
Volume 146.0 Å³ per formula unit, formation energy −1.442 eV/atom

### K9Ta10O30
Space group P-1 (No. 2), 49 atoms in the conventional cell
Cell: a = 8.859 Å, b = 8.875 Å, c = 8.927 Å, α = 101.49 °, β = 113.29 °, γ = 90.17 °
K ×2 at 0.4002 0.6998 0.4986; neighbours 12 O at 2.76–2.84 Å
K ×2 at 0.7988 0.8979 0.4995; neighbours 12 O at 2.76–2.83 Å
K ×2 at 0.6004 0.7989 0.9991; neighbours 12 O at 2.78–2.89 Å
K ×1 at 0.0000 0.0000 0.0000; neighbours 12 O at 2.78–2.87 Å
K ×2 at 0.8008 0.4010 0.0026; neighbours 12 O at 2.78–2.86 Å
Ta ×2 at 0.8010 0.6415 0.7412; neighbours 6 O at 1.91–2.08 Å
Ta ×2 at 0.1926 0.8378 0.7333; neighbours 6 O at 1.89–2.11 Å
Ta ×2 at 0.9917 0.7514 0.2421; neighbours 6 O at 1.93–2.05 Å
Ta ×2 at 0.6094 0.0481 0.7686; neighbours 6 O at 1.88–2.15 Å
Ta ×2 at 0.4019 0.4467 0.7511; neighbours 6 O at 1.93–2.03 Å
O ×2 at 0.9999 0.7539 0.7528; neighbours 2 Ta at 1.94–1.98 Å, 3 K at 2.78–2.82 Å
O ×2 at 0.0994 0.8015 0.4979; neighbours 2 Ta at 1.89–2.05 Å, 3 K at 2.80 Å
O ×2 at 0.9037 0.7014 0.0015; neighbours 2 Ta at 1.93–2.08 Å, 4 K at 2.78–2.82 Å
O ×2 at 0.3035 0.6528 0.7521; neighbours 2 Ta at 1.92–2.03 Å, 3 K at 2.78–2.82 Å
O ×2 at 0.3974 0.9513 0.7407; neighbours 2 Ta at 1.97–2.04 Å, 4 K at 2.76–2.89 Å
O ×2 at 0.2065 0.8516 0.2569; neighbours 2 Ta at 1.97–2.04 Å, 4 K at 2.77–2.87 Å
O ×1 at 0.5000 0.0000 0.5000; neighbours 2 Ta at 2.15 Å, 4 K at 2.80 Å
O ×2 at 0.7009 0.8510 0.7534; neighbours 2 Ta at 1.93–2.06 Å, 4 K at 2.79–2.84 Å
O ×2 at 0.5000 0.7478 0.2481; neighbours 2 Ta at 1.93–2.06 Å, 4 K at 2.81 Å
O ×2 at 0.3018 0.9008 0.9963; neighbours 2 Ta at 1.88–2.11 Å, 4 K at 2.79–2.83 Å
O ×2 at 0.0991 0.0505 0.7495; neighbours 2 Ta at 1.94–2.06 Å, 4 K at 2.81 Å
O ×2 at 0.2011 0.3504 0.7532; neighbours 2 Ta at 1.95–1.98 Å, 3 K at 2.78–2.82 Å
O ×2 at 0.3037 0.3988 0.5000; neighbours 2 Ta at 1.93–2.01 Å, 3 K at 2.76–2.81 Å
O ×2 at 0.6003 0.5521 0.7516; neighbours 2 Ta at 1.99 Å, 4 K at 2.78–2.83 Å
O ×1 at 0.5000 0.5000 0.0000; neighbours 2 Ta at 1.99 Å, 4 K at 2.80 Å
O ×2 at 0.8975 0.4497 0.7528; neighbours 2 Ta at 1.91–2.04 Å, 3 K at 2.79–2.81 Å
Volume 629.1 Å³ per formula unit, formation energy −2.879 eV/atom

### CaCo2Pb2La2Sb2O12
Space group P1 (No. 1), 21 atoms in the conventional cell
Cell: a = 5.580 Å, b = 5.888 Å, c = 9.650 Å, α = 78.17 °, β = 87.38 °, γ = 88.07 °
Ca ×1 at 0.9515 0.8465 0.6269; neighbours 7 O at 2.25–3.14 Å
La ×1 at 0.4957 0.4214 0.6524; neighbours 8 O at 2.30–3.16 Å
La ×1 at 0.9775 0.0294 0.2528; neighbours 10 O at 2.38–3.32 Å
Co ×1 at 0.9862 0.4478 0.4608; neighbours 6 O at 2.05–2.20 Å
Co ×1 at 0.5160 0.0810 0.0473; neighbours 5 O at 1.95–2.12 Å
Sb ×1 at 0.0116 0.6086 0.0400; neighbours 4 O at 1.97–2.28 Å
Sb ×1 at 0.4781 0.9705 0.4673; neighbours 6 O at 1.95–2.04 Å
Pb ×1 at 0.4805 0.5633 0.2564; neighbours 6 O at 2.33–2.75 Å
Pb ×1 at 0.0067 0.1515 0.8522; neighbours 4 O at 2.16–3.03 Å
O ×1 at 0.4735 0.0940 0.2633; neighbours 1 Sb at 1.95 Å, 1 Co at 2.10 Å, 1 Pb at 2.75 Å, 2 La at 2.82 Å
O ×1 at 0.9303 0.4577 0.6795; neighbours 1 Co at 2.13 Å, 1 Pb at 2.23 Å, 1 Ca at 2.25 Å, 2 La at 2.47–3.16 Å
O ×1 at 0.5089 0.8156 0.6658; neighbours 1 Sb at 1.96 Å, 1 La at 2.36 Å, 2 Ca at 2.49–3.14 Å
O ×1 at 0.0311 0.4384 0.2403; neighbours 1 Sb at 1.99 Å, 1 Co at 2.14 Å, 1 La at 2.41 Å, 1 Pb at 2.66 Å
O ×1 at 0.7385 0.1789 0.4907; neighbours 1 Sb at 1.98 Å, 1 Co at 2.10 Å, 1 Ca at 2.43 Å, 2 La at 2.63–2.88 Å
O ×1 at 0.3644 0.2605 0.8800; neighbours 1 Co at 1.95 Å, 1 Pb at 2.16 Å, 1 La at 2.30 Å
O ×1 at 0.2301 0.7376 0.4513; neighbours 1 Sb at 2.01 Å, 1 Co at 2.20 Å, 1 Ca at 2.42 Å, 1 Pb at 2.65 Å, 2 La at 2.71–2.83 Å
O ×1 at 0.7405 0.7966 0.0959; neighbours 1 Sb at 1.97 Å, 1 Co at 2.05 Å, 1 Pb at 2.33 Å, 1 La at 2.66 Å
O ×1 at 0.7369 0.7377 0.4268; neighbours 1 Sb at 2.04 Å, 1 Co at 2.15 Å, 2 La at 2.52–2.87 Å, 1 Ca at 2.52 Å, 1 Pb at 2.61 Å
O ×1 at 0.2346 0.8428 0.1050; neighbours 1 Sb at 2.09 Å, 1 Co at 2.12 Å, 1 La at 2.38 Å, 2 Pb at 2.40–3.03 Å
O ×1 at 0.2332 0.1840 0.5226; neighbours 1 Sb at 1.96 Å, 1 Co at 2.05 Å, 1 Ca at 2.58 Å, 2 La at 2.59–3.32 Å
O ×1 at 0.8266 0.2735 0.0310; neighbours 1 Co at 2.09 Å, 1 Pb at 2.19 Å, 1 Sb at 2.28 Å, 1 La at 2.49 Å
Volume 309.9 Å³ per formula unit, formation energy −2.049 eV/atom